Crystal structures (calculated, ±0.05 eV per atom)

### KMg3CuAs3O12
Space group C2/c (No. 15), 80 atoms in the conventional cell
Cell: a = 12.080 Å, b = 12.728 Å, c = 6.720 Å, β = 112.93 °
K ×4; neighbours 10 O at 2.61–3.31 Å
Mg ×4; neighbours 6 O at 2.09–2.14 Å
Mg ×8; neighbours 6 O at 2.00–2.14 Å
Cu ×4; neighbours 4 O at 1.92–1.95 Å
As ×4; neighbours 4 O at 1.68–1.71 Å
As ×8; neighbours 4 O at 1.66–1.70 Å
O ×8; neighbours 1 As at 1.69 Å, 2 Mg at 2.08–2.12 Å, 1 K at 2.97 Å
O ×8; neighbours 1 As at 1.68 Å, 2 Mg at 2.14 Å, 1 K at 2.88 Å
O ×8; neighbours 1 As at 1.66 Å, 1 Mg at 2.00 Å, 2 K at 2.61–2.65 Å
O ×8; neighbours 1 As at 1.71 Å, 1 Cu at 1.95 Å, 1 Mg at 2.03 Å
O ×8; neighbours 1 As at 1.70 Å, 1 Cu at 1.92 Å, 1 Mg at 2.09 Å
O ×8; neighbours 1 As at 1.68 Å, 2 Mg at 2.09 Å, 1 K at 3.31 Å
Volume 237.9 Å³ per formula unit, formation energy -42.75 eV per formula unit

---

### KCu3As2O10
Space group C2/m (No. 12), 32 atoms in the conventional cell
Cell: a = 9.893 Å, b = 5.930 Å, c = 7.813 Å, β = 115.80 °
K ×2; neighbours 10 O at 2.77–3.15 Å
Cu ×2; neighbours 6 O at 1.87–2.18 Å
Cu ×4; neighbours 6 O at 1.81–2.46 Å
As ×4; neighbours 4 O at 1.65–1.73 Å
O ×4; neighbours 1 As at 1.65 Å, 2 Cu at 2.46 Å, 1 K at 2.77 Å
O ×4; neighbours 1 As at 1.70 Å, 2 K at 3.15 Å
O ×8; neighbours 1 As at 1.73 Å, 2 Cu at 1.86–2.18 Å, 1 K at 2.89 Å
O ×4; neighbours 3 Cu at 1.81–1.87 Å
Volume 206.3 Å³ per formula unit, formation energy -16.89 eV per formula unit

---

### Li12Cu11As12
Space group P3m1 (No. 156), 35 atoms in the conventional cell
Cell: a = 4.095 Å, c = 35.794 Å
Li ×1; neighbours 6 Cu at 2.65–2.76 Å, 6 As at 2.74–3.04 Å, 2 Li at 2.88–3.08 Å
Li ×1; neighbours 6 Cu at 2.63–2.78 Å, 6 As at 2.78–2.95 Å, 2 Li at 2.92–3.02 Å
Li ×1; neighbours 6 Cu at 2.63–2.79 Å, 6 As at 2.77–2.96 Å, 2 Li at 2.93–3.03 Å
Li ×1; neighbours 6 Cu at 2.64–2.88 Å, 6 As at 2.71–3.01 Å, 2 Li at 3.00–3.09 Å
Li ×1; neighbours 6 As at 2.64–2.67 Å, 2 Li at 2.76–3.08 Å, 3 Cu at 3.02 Å
Li ×1; neighbours 6 As at 2.68 Å, 2 Li at 3.01 Å, 6 Cu at 3.01 Å
Li ×1; neighbours 6 As at 2.68 Å, 6 Cu at 3.01 Å, 2 Li at 3.03 Å
Li ×1; neighbours 6 As at 2.66–2.69 Å, 6 Cu at 3.03–3.05 Å, 2 Li at 3.06–3.09 Å
Li ×1; neighbours 6 Cu at 2.63–2.77 Å, 6 As at 2.80–2.94 Å, 2 Li at 2.88–3.01 Å
Li ×1; neighbours 6 Cu at 2.63–2.78 Å, 6 As at 2.78–2.95 Å, 2 Li at 2.92–3.03 Å
Li ×1; neighbours 6 Cu at 2.63–2.78 Å, 6 As at 2.79–2.96 Å, 2 Li at 2.93–3.06 Å
Li ×1; neighbours 3 Cu at 2.72 Å, 2 Li at 2.76–3.00 Å, 6 As at 2.80–2.90 Å
Cu ×1; neighbours 4 As at 2.47–2.58 Å, 6 Li at 2.65–3.02 Å
Cu ×1; neighbours 4 As at 2.44–2.62 Å, 6 Li at 2.63–3.01 Å
Cu ×1; neighbours 4 As at 2.44–2.61 Å, 6 Li at 2.63–3.02 Å
Cu ×1; neighbours 4 As at 2.46–2.50 Å, 6 Li at 2.64–3.05 Å
Cu ×1; neighbours 3 As at 2.36 Å, 6 Li at 2.76 Å
Cu ×1; neighbours 3 As at 2.36 Å, 6 Li at 2.78 Å
Cu ×1; neighbours 3 As at 2.36 Å, 6 Li at 2.78 Å
Cu ×1; neighbours 4 As at 2.39–2.85 Å, 6 Li at 2.72–2.88 Å
Cu ×1; neighbours 4 As at 2.44–2.64 Å, 6 Li at 2.63–3.01 Å
Cu ×1; neighbours 4 As at 2.44–2.62 Å, 6 Li at 2.63–3.01 Å
Cu ×1; neighbours 4 As at 2.44–2.63 Å, 6 Li at 2.63–3.03 Å
As ×1; neighbours 3 Cu at 2.44 Å, 1 As at 2.52 Å, 6 Li at 2.68–2.94 Å
As ×1; neighbours 3 Cu at 2.44 Å, 1 As at 2.52 Å, 6 Li at 2.68–2.95 Å
As ×1; neighbours 3 Cu at 2.44 Å, 1 As at 2.51 Å, 6 Li at 2.69–2.96 Å
As ×1; neighbours 1 As at 2.41 Å, 6 Li at 2.67–2.80 Å, 1 Cu at 2.85 Å
As ×1; neighbours 5 Cu at 2.36–2.64 Å, 6 Li at 2.74–2.80 Å
As ×1; neighbours 5 Cu at 2.36–2.62 Å, 6 Li at 2.78 Å
As ×1; neighbours 5 Cu at 2.36–2.63 Å, 6 Li at 2.77 Å
As ×1; neighbours 4 Cu at 2.39–2.50 Å, 6 Li at 2.71–2.90 Å
As ×1; neighbours 1 As at 2.41 Å, 3 Cu at 2.47 Å, 6 Li at 2.64–3.04 Å
As ×1; neighbours 3 Cu at 2.44 Å, 1 As at 2.52 Å, 6 Li at 2.68–2.95 Å
As ×1; neighbours 3 Cu at 2.44 Å, 1 As at 2.52 Å, 6 Li at 2.68–2.96 Å
As ×1; neighbours 3 Cu at 2.46 Å, 1 As at 2.51 Å, 6 Li at 2.66–3.01 Å
Volume 519.8 Å³ per formula unit, formation energy -15.22 eV per formula unit

---

### Li2CuAsO4
Space group P2_1 (No. 4), 16 atoms in the conventional cell
Cell: a = 5.851 Å, b = 5.058 Å, c = 6.281 Å, β = 92.06 °
Li ×2; neighbours 4 O at 1.93–2.04 Å
Li ×2; neighbours 4 O at 1.91–2.15 Å
Cu ×2; neighbours 2 O at 1.86–1.88 Å
As ×2; neighbours 4 O at 1.67–1.70 Å
O ×2; neighbours 1 As at 1.68 Å, 2 Li at 1.93–2.04 Å
O ×2; neighbours 1 As at 1.67 Å, 3 Li at 2.01–2.15 Å
O ×2; neighbours 1 As at 1.70 Å, 1 Cu at 1.88 Å, 2 Li at 1.95–1.99 Å
O ×2; neighbours 1 As at 1.69 Å, 1 Cu at 1.86 Å, 1 Li at 1.91 Å
Volume 92.9 Å³ per formula unit, formation energy -13.76 eV per formula unit

---

### Mg2CuAs2
Space group P-4m2 (No. 115), 5 atoms in the conventional cell
Cell: a = 3.908 Å, c = 6.006 Å
Mg ×2; neighbours 5 As at 2.68–2.79 Å, 2 Cu at 2.70 Å
Cu ×1; neighbours 4 As at 2.44 Å, 4 Mg at 2.70 Å
As ×2; neighbours 2 Cu at 2.44 Å, 5 Mg at 2.68–2.79 Å
Volume 91.7 Å³ per formula unit, formation energy -2.33 eV per formula unit

---

### MgCuAs
Space group P4/nmm (No. 129), 6 atoms in the conventional cell
Cell: a = 3.950 Å, c = 6.276 Å
Mg ×2; neighbours 5 As at 2.65–2.82 Å, 4 Cu at 2.82 Å
Cu ×2; neighbours 4 As at 2.54 Å, 4 Cu at 2.79 Å, 4 Mg at 2.82 Å
As ×2; neighbours 4 Cu at 2.54 Å, 5 Mg at 2.65–2.82 Å
Volume 49.0 Å³ per formula unit, formation energy -1.45 eV per formula unit